Li3Sb3P8O29 polymorphs (computed, ±7 meV/atom)

1) C2/c, 577.3 Å³ per formula unit, relative energy 1 meV/atom; a = 16.493 Å, b = 9.614 Å, c = 14.573 Å, β = 92.1 °
   Li: 3 to 4 O at 1.86–2.14 Å
   Sb: 6 O at 1.93–1.95 Å
   P: 4 O at 1.45–1.60 Å
   O: 1 to 2 P at 1.45–1.60 Å, 0 to 2 Li at 1.86–2.14 Å, 0 to 1 Sb at 1.93–1.95 Å

2) Cc, 572.6 Å³ per formula unit, relative energy 0 meV/atom; a = 16.743 Å, b = 9.519 Å, c = 14.597 Å, β = 100.1 °
   Li: 3 to 4 O at 1.88–2.23 Å
   Sb: 6 O at 1.91–1.96 Å
   P: 4 O at 1.45–1.60 Å
   O: 1 to 2 P at 1.45–1.60 Å, 0 to 2 Li at 1.88–2.23 Å, 0 to 1 Sb at 1.91–1.96 Å


SbPO6 polymorphs

1) P2_1/c, 136.1 Å³ per formula unit, relative energy 311 meV/atom
   Sb: 3 O at 1.92–2.12 Å
   P: 3 O at 1.45–1.50 Å
   O: 1 P at 1.48 Å
   O: 1 O at 1.20 Å
   O: 1 P at 1.45 Å
   O: 1 P at 1.50 Å, 1 Sb at 2.12 Å
   O: 2 Sb at 1.92–1.93 Å
   O: 1 O at 1.20 Å

2) P2_1/c, 102.6 Å³ per formula unit, relative energy 0 meV/atom
   Sb: 6 O at 1.90–2.23 Å
   P: 4 O at 1.44–1.64 Å
   O: 1 P at 1.64 Å, 2 Sb at 2.07–2.23 Å
   O: 1 P at 1.44 Å
   O: 1 P at 1.57 Å, 1 Sb at 1.94 Å
   O: 1 P at 1.57 Å, 1 Sb at 1.91 Å
   O: 2 Sb at 1.90 Å
   O: 1 O at 1.21 Å